Relaxed crystal structure (calculated, from a machine-learned potential, ±3 kJ/mol per atom)

### GdP3O9
Space group C222_1 (No. 20), 52 atoms in the conventional cell
Cell: a = 8.416 Å, b = 11.006 Å, c = 7.167 Å
Gd ×4 at 0.6229 0.0000 0.5000; neighbours 8 O at 2.31–2.62 Å
P ×4 at 0.7508 0.0000 0.0000; neighbours 4 O at 1.50–1.57 Å
P ×8 at 0.9877 0.1758 0.4559; neighbours 4 O at 1.47–1.60 Å
O ×4 at 0.0000 0.1236 0.2500; neighbours 2 P at 1.59 Å
O ×8 at 0.1375 0.1097 0.5483; neighbours 2 P at 1.57–1.60 Å
O ×8 at 0.8404 0.8730 0.4607; neighbours 1 P at 1.48 Å, 1 Gd at 2.32 Å
O ×8 at 0.0176 0.6924 0.5385; neighbours 1 P at 1.47 Å, 1 Gd at 2.31 Å
O ×8 at 0.3487 0.9786 0.6704; neighbours 1 P at 1.50 Å, 2 Gd at 2.39–2.62 Å
Volume 165.9 Å³ per formula unit, formation energy -3558 kJ/mol